## Relaxed crystal structures (calculated, ±0.05 eV/atom)

### Tb2FeC4
Space group Ibam (No. 72), 28 atoms in the conventional cell
Cell: a = 7.492 Å, b = 9.601 Å, c = 5.047 Å
Tb ×8 at 0.8426 0.8548 0.5000; neighbours 9 C at 2.39–2.91 Å, 4 Fe at 3.18–3.82 Å, 9 Tb at 3.45–4.25 Å
Fe ×4 at 0.0000 0.5000 0.7500; neighbours 4 C at 1.93 Å, 2 Fe at 2.52 Å, 8 Tb at 3.18–3.82 Å
C ×8 at 0.1611 0.1274 0.0000; neighbours 1 C at 1.37 Å, 5 Tb at 2.39–2.62 Å
C ×8 at 0.3324 0.0785 0.0000; neighbours 1 C at 1.37 Å, 2 Fe at 1.93 Å, 4 Tb at 2.52–2.91 Å
Volume 90.8 Å³ per formula unit, formation energy -0.339 eV/atom

### MgCu2H4Se2O10
Space group P1 (No. 1), 19 atoms in the conventional cell
Cell: a = 4.939 Å, b = 6.799 Å, c = 7.598 Å, α = 70.48 °, β = 78.16 °, γ = 75.50 °
Mg ×1 at 0.9094 0.0823 0.4139; neighbours 5 O at 1.95–2.22 Å
Cu ×1 at 0.1301 0.8595 0.0456; neighbours 5 O at 1.92–2.11 Å
Cu ×1 at 0.8570 0.5602 0.4582; neighbours 4 O at 1.89–2.01 Å
H ×1 at 0.4407 0.5712 0.7292; neighbours 1 O at 0.97 Å
H ×1 at 0.5906 0.4518 0.3005; neighbours 1 O at 0.97 Å
H ×1 at 0.5266 0.3434 0.6914; neighbours 1 O at 0.97 Å
H ×1 at 0.2809 0.6771 0.3743; neighbours 1 O at 0.97 Å
Se ×1 at 0.4761 0.1593 0.1547; neighbours 3 O at 1.67–1.72 Å
Se ×1 at 0.7308 0.8331 0.7847; neighbours 4 O at 1.63–1.67 Å
O ×1 at 0.3777 0.0473 0.0187; neighbours 1 Se at 1.67 Å, 1 Cu at 1.92 Å
O ×1 at 0.8957 0.7145 0.9680; neighbours 1 Se at 1.63 Å, 1 Cu at 1.97 Å
O ×1 at 0.8115 0.0172 0.1933; neighbours 1 Se at 1.72 Å, 1 Cu at 2.03 Å, 1 Mg at 2.04 Å
O ×1 at 0.4156 0.7751 0.8326; neighbours 1 Se at 1.64 Å, 1 Cu at 2.05 Å
O ×1 at 0.3184 0.0534 0.3721; neighbours 1 Se at 1.68 Å, 1 Mg at 1.95 Å
O ×1 at 0.7488 0.0847 0.6902; neighbours 1 Se at 1.64 Å, 1 Mg at 2.09 Å
O ×1 at 0.7824 0.3897 0.3280; neighbours 1 H at 0.97 Å, 1 Cu at 1.89 Å, 1 Mg at 1.95 Å
O ×1 at 0.8973 0.7525 0.5988; neighbours 1 Se at 1.67 Å, 1 Cu at 2.01 Å, 1 Mg at 2.22 Å
O ×1 at 0.1982 0.6193 0.3027; neighbours 1 H at 0.97 Å, 2 Cu at 1.90–2.11 Å
O ×1 at 0.5115 0.4964 0.6347; neighbours 2 H at 0.97 Å, 1 Cu at 1.98 Å
Volume 230.8 Å³ per formula unit, formation energy -1.126 eV/atom

### TbTl
Space group Pm-3m (No. 221), 2 atoms in the conventional cell
Cell: a = 3.757 Å
Tb ×1 at 0.5000 0.5000 0.5000; neighbours 8 Tl at 3.25 Å, 6 Tb at 3.76 Å
Tl ×1 at 0.0000 0.0000 0.0000; neighbours 8 Tb at 3.25 Å
Volume 53.0 Å³ per formula unit, formation energy -0.534 eV/atom
Same arrangement of atoms: MgTm, GdZn, TmZn, UAs